Relaxed crystal structure (calculated, from a machine-learned potential, ±3 kJ/mol per atom)

### Y2O3
Space group Pn-3m (No. 224), 10 atoms in the conventional cell, origin choice 2
Cell: a = 5.300 Å
Y ×4 at 0.5000 0.5000 0.0000
O ×6 at 0.7500 0.2500 0.7500
Volume 74.4 Å³ per formula unit, formation energy -1671 kJ/mol
Same arrangement of atoms: Dy2O3, Gd2O3, Sm2O3

* * *

Relaxed crystal structures (±0.05 eV/atom)

Mg6SiBi
Space group Amm2 (No. 38), 16 atoms in the conventional cell
Cell: a = 4.931 Å, b = 5.981 Å, c = 12.503 Å
Mg ×4 at 0.0000 0.7601 0.0771; neighbours 1 Si at 2.74 Å, 7 Mg at 2.87–3.37 Å, 2 Bi at 3.01 Å
Mg ×2 at 0.0000 0.0000 0.3206; neighbours 8 Mg at 3.00–3.37 Å, 2 Si at 3.12 Å
Mg ×4 at 0.5000 0.2561 0.4055; neighbours 2 Si at 2.87 Å, 7 Mg at 2.92–3.27 Å, 1 Bi at 3.29 Å
Mg ×2 at 0.5000 0.0000 0.1836; neighbours 8 Mg at 3.00–3.17 Å, 2 Bi at 3.04 Å
Si ×2 at 0.0000 0.5000 0.3904; neighbours 8 Mg at 2.74–3.12 Å
Bi ×2 at 0.5000 0.5000 0.1382; neighbours 8 Mg at 3.01–3.29 Å
Volume 184.4 Å³ per formula unit, formation energy 0.004 eV/atom

WAlB
Space group Cmcm (No. 63), 12 atoms in the conventional cell
Cell: a = 3.220 Å, b = 13.867 Å, c = 3.096 Å
Al ×4 at 0.0000 0.3000 0.2500; neighbours 1 B at 2.30 Å, 4 Al at 2.63 Å, 5 W at 2.70–2.91 Å
B ×4 at 0.0000 0.4656 0.2500; neighbours 2 B at 1.82 Å, 1 Al at 2.30 Å, 6 W at 2.36 Å
W ×4 at 0.5000 0.4095 0.7500; neighbours 6 B at 2.36 Å, 5 Al at 2.70–2.91 Å, 6 W at 2.95–3.22 Å
Volume 34.6 Å³ per formula unit, formation energy -0.276 eV/atom

Tl2Cu5Lu3Se8
Space group Cm (No. 8), 36 atoms in the conventional cell
Cell: a = 14.169 Å, b = 4.026 Å, c = 14.508 Å, β = 110.19 °
Lu ×2 at 0.9656 0.0000 0.5921; neighbours 6 Se at 2.78–2.83 Å
Lu ×2 at 0.1643 0.5000 0.8260; neighbours 6 Se at 2.73–2.84 Å
Lu ×2 at 0.7982 0.0000 0.2080; neighbours 6 Se at 2.74–2.88 Å
Tl ×2 at 0.9901 0.0000 0.0109; neighbours 8 Se at 3.24–3.72 Å
Tl ×2 at 0.1451 0.5000 0.4163; neighbours 7 Se at 3.16–3.37 Å
Cu ×2 at 0.7707 0.5000 0.0167; neighbours 4 Se at 2.45–2.59 Å
Cu ×2 at 0.8487 0.5000 0.3987; neighbours 4 Se at 2.46–2.56 Å
Cu ×2 at 0.0168 0.0000 0.2498; neighbours 4 Se at 2.42–2.61 Å
Cu ×2 at 0.2175 0.0000 0.6729; neighbours 4 Se at 2.46–2.51 Å
Cu ×2 at 0.9123 0.5000 0.7469; neighbours 4 Se at 2.44–2.50 Å
Se ×2 at 0.9214 0.5000 0.1643; neighbours 3 Cu at 2.45–2.50 Å, 2 Lu at 2.88 Å, 2 Tl at 3.38 Å
Se ×2 at 0.6713 0.0000 0.0162; neighbours 2 Cu at 2.46 Å, 2 Lu at 2.73–2.74 Å, 2 Tl at 3.24 Å
Se ×2 at 0.3066 0.0000 0.8536; neighbours 3 Cu at 2.49–2.59 Å, 2 Lu at 2.78 Å, 2 Tl at 3.45 Å
Se ×2 at 0.6900 0.5000 0.2574; neighbours 2 Cu at 2.42–2.46 Å, 2 Lu at 2.77 Å, 3 Tl at 3.28–3.72 Å
Se ×2 at 0.9485 0.0000 0.3954; neighbours 3 Cu at 2.47–2.61 Å, 2 Lu at 2.78–2.81 Å, 2 Tl at 3.36 Å
Se ×2 at 0.8233 0.5000 0.5652; neighbours 3 Cu at 2.50–2.56 Å, 2 Lu at 2.78 Å, 2 Tl at 3.37 Å
Se ×2 at 0.1132 0.5000 0.6217; neighbours 2 Cu at 2.46 Å, 3 Lu at 2.80–2.83 Å, 1 Tl at 3.16 Å
Se ×2 at 0.0151 0.0000 0.7954; neighbours 2 Cu at 2.44 Å, 3 Lu at 2.79–2.84 Å, 1 Tl at 3.27 Å
Volume 388.3 Å³ per formula unit, formation energy -1.093 eV/atom

BiI3
Space group P2_1/m (No. 11), 8 atoms in the conventional cell
Cell: a = 4.356 Å, b = 10.502 Å, c = 7.138 Å, β = 106.67 °
Bi ×2 at 0.9081 0.2500 0.5160; neighbours 8 I at 2.88–3.76 Å
I ×4 at 0.6339 0.5641 0.2709; neighbours 3 Bi at 2.89–3.76 Å
I ×2 at 0.1332 0.2500 0.1743; neighbours 2 Bi at 2.88–3.55 Å
Volume 156.4 Å³ per formula unit, formation energy -0.357 eV/atom